# Crystal structures of InTe (computed, machine-learned potential, ±0.3 kcal/mol)

1) I4/mcm, 62.4 Å³ per formula unit, energy above the lowest 0.0 kcal/mol; a = 8.375 Å, c = 7.115 Å
   In (0.500, 0.500, 0.750): no near neighbours
   In (0.000, 0.500, 0.250): 4 Te at 2.81 Å
   Te (0.684, 0.184, 0.000): 2 In at 2.81 Å

2) Fm-3m, 58.2 Å³ per formula unit, energy above the lowest 0.4 kcal/mol; a = 6.151 Å
   In (0.500, 0.500, 0.000): 6 Te at 3.08 Å
   Te (0.000, 0.500, 0.000): 6 In at 3.08 Å

3) Pm-3m, 54.8 Å³ per formula unit, energy above the lowest 10.7 kcal/mol; a = 3.797 Å
   In (0.000, 0.000, 0.000): 8 Te at 3.29 Å
   Te (0.500, 0.500, 0.500): 8 In at 3.29 Å


# Crystal structures of InTi5S8 (±2 kcal/mol)

A) C2/m, 254.4 Å³ per formula unit, energy above the lowest 0.0 kcal/mol; a = 17.734 Å, b = 3.396 Å, c = 8.703 Å, β = 103.9 °
   Ti: 6 S at 2.38–2.52 Å
   In: 10 S at 3.29–3.42 Å
   S: 3 to 5 Ti at 2.38–2.52 Å, 0 to 2 In at 3.29–3.42 Å
B) Cm, 254.4 Å³ per formula unit, energy above the lowest 0.0 kcal/mol; a = 17.739 Å, b = 3.396 Å, c = 8.700 Å, β = 103.9 °
   Ti: 6 S at 2.38–2.52 Å
   In: 10 S at 3.28–3.43 Å
   S: 3 to 5 Ti at 2.38–2.52 Å, 0 to 2 In at 3.28–3.43 Å


# Crystal structures of Ir2AlGa (±3 kJ/mol)

a) Cmmm, 72.2 Å³ per formula unit, relative energy 247.9 kJ/mol; a = 4.419 Å, b = 7.989 Å, c = 4.087 Å
   Al (0.000, 0.500, 0.500): 4 Ir at 2.45 Å, 4 Ga at 3.01 Å
   Ga (0.500, 0.500, 0.000): 6 Ir at 2.59–2.64 Å, 4 Al at 3.01 Å
   Ir (0.500, 0.169, 0.000): 2 Al at 2.45 Å, 3 Ir at 2.56–2.70 Å, 3 Ga at 2.59–2.64 Å

b) Fm-3m, 54.0 Å³ per formula unit, relative energy 0.0 kJ/mol; a = 5.998 Å
   Al (0.000, 0.000, 0.500): 8 Ir at 2.60 Å, 6 Ga at 3.00 Å
   Ga (0.000, 0.000, 0.000): 8 Ir at 2.60 Å, 6 Al at 3.00 Å
   Ir (0.250, 0.750, 0.750): 4 Ga at 2.60 Å, 4 Al at 2.60 Å, 6 Ir at 3.00 Å


# Crystal structures of Ir2OsN10Cl10 (±7 meV/atom)

A) P-1, 470.9 Å³ per formula unit, relative energy 733 meV/atom
   Ir: 5 N at 1.67–2.41 Å, 2 Cl at 2.33–2.74 Å
   Os: 6 Cl at 2.29–2.32 Å
   N: 1 Ir at 1.67–2.41 Å, 0 to 1 Cl at 1.52–1.68 Å
   Cl: 0 to 1 Os at 2.29–2.32 Å, 0 to 1 Ir at 2.33–2.74 Å, 0 to 2 N at 1.52–1.68 Å

B) P1, 543.6 Å³ per formula unit, relative energy 0 meV/atom
   Ir: 3 N at 1.71–1.86 Å, 2 Cl at 2.26–3.01 Å
   Os: 6 Cl at 2.26–2.30 Å
   N: 0 to 1 Cl at 1.66 Å, 0 to 1 Ir at 1.71–1.86 Å, 0 to 1 N at 1.10 Å
   Cl: 0 to 1 Os at 2.26–2.30 Å, 0 to 1 Ir at 2.26–3.01 Å, 0 to 1 N at 1.66 Å